## Lowest-energy products of mixtures of solids, 0 K (calculated)

MoS2 + H2S: no products of lower energy found

Mg3N2 + CrN: no products of lower energy found

ReS2 + Nd2S3: no products of lower energy found

NaF + Xe: no products of lower energy found

* * *

3 MoS2 + 4 Sc → 3 Mo + 2 Sc2S3   -311 ± 10 kcal/mol
2 InI3 + 3 Zn → 2 In + 3 ZnI2   -49 ± 5 kcal/mol
LiBr + Hf: no products of lower energy found
2 As2S3 + 3 Ru → 2 AsS + RuS2 + 2 RuAsS   -104 ± 10 kcal/mol